Relaxed crystal structures (calculated, ±5 kJ/mol per atom)

### PaCl2O
Space group Pbam (No. 55), 48 atoms in the conventional cell
Cell: a = 15.284 Å, b = 17.869 Å, c = 4.006 Å
Pa ×4 at 0.2820 0.5247 0.0000; neighbours 3 O at 2.24–2.30 Å, 5 Cl at 2.76–3.47 Å
Pa ×4 at 0.3373 0.7477 0.0000; neighbours 3 O at 2.18–2.31 Å, 5 Cl at 2.76–3.10 Å
Pa ×4 at 0.3436 0.1653 0.5000; neighbours 4 O at 2.25–2.40 Å, 5 Cl at 2.84–3.00 Å
Cl ×4 at 0.3788 0.4523 0.5000; neighbours 2 Pa at 2.81 Å
Cl ×4 at 0.3286 0.9023 0.0000; neighbours 2 Pa at 2.76 Å
Cl ×4 at 0.4303 0.6150 0.0000; neighbours 2 Pa at 2.76–2.78 Å
Cl ×4 at 0.1387 0.7820 0.0000; neighbours 3 Pa at 2.90–3.10 Å
Cl ×4 at 0.4704 0.7804 0.5000; neighbours 3 Pa at 2.91–3.00 Å
Cl ×4 at 0.0655 0.5841 0.0000; neighbours 3 Pa at 2.84–3.47 Å
O ×4 at 0.7406 0.8516 0.0000; neighbours 4 Pa at 2.30–2.40 Å
O ×4 at 0.7737 0.4455 0.5000; neighbours 3 Pa at 2.24 Å
O ×4 at 0.2182 0.2373 0.5000; neighbours 3 Pa at 2.18–2.31 Å
Volume 91.2 Å³ per formula unit, formation energy -1108 kJ/mol

### Ca2HgGe
Space group P4/mmm (No. 123), 4 atoms in the conventional cell
Cell: a = 5.206 Å, c = 3.672 Å
Ca ×2 at 0.5000 0.0000 0.0000; neighbours 4 Ge at 3.19 Å, 4 Hg at 3.19 Å, 6 Ca at 3.67 Å
Hg ×1 at 0.0000 0.0000 0.5000; neighbours 8 Ca at 3.19 Å
Ge ×1 at 0.5000 0.5000 0.5000; neighbours 8 Ca at 3.19 Å
Volume 99.5 Å³ per formula unit, formation energy -223 kJ/mol
Same arrangement of atoms: LiY2In, Ba2AgZn, BeHf2Zn

### Li2Ta2O3
Space group P1 (No. 1), 14 atoms in the conventional cell
Cell: a = 4.852 Å, b = 4.859 Å, c = 8.943 Å, α = 75.02 °, β = 75.02 °, γ = 64.44 °
Li ×1 at 0.7500 0.4906 0.1184; neighbours 4 O at 1.98–2.36 Å
Li ×1 at 0.0080 0.2332 0.6207; neighbours 4 O at 1.98–2.33 Å
Li ×1 at 0.8806 0.8769 0.3717; neighbours 3 O at 1.95–2.31 Å
Li ×1 at 0.3731 0.3610 0.8704; neighbours 4 O at 1.95–2.47 Å
Ta ×1 at 0.0245 0.9233 0.9690; neighbours 3 O at 1.94–2.03 Å, 1 Ta at 2.83 Å
Ta ×1 at 0.3183 0.2163 0.2720; neighbours 3 O at 1.94–2.03 Å, 1 Ta at 2.83 Å
Ta ×1 at 0.4419 0.5062 0.4687; neighbours 3 O at 1.94–2.03 Å, 1 Ta at 2.83 Å
Ta ×1 at 0.7344 0.7998 0.7722; neighbours 3 O at 1.94–2.03 Å, 1 Ta at 2.83 Å
O ×1 at 0.8809 0.3530 0.3720; neighbours 2 Ta at 1.96 Å, 3 Li at 2.31–2.36 Å
O ×1 at 0.1701 0.4952 0.0727; neighbours 2 Ta at 1.94–2.03 Å, 2 Li at 1.95–1.98 Å
O ×1 at 0.7468 0.0702 0.1690; neighbours 2 Ta at 1.94–2.03 Å, 2 Li at 1.95–1.98 Å
O ×1 at 0.5876 0.2280 0.6694; neighbours 2 Ta at 1.94–2.03 Å, 2 Li at 1.95–1.98 Å
O ×1 at 0.8816 0.3615 0.8708; neighbours 2 Ta at 1.96 Å, 4 Li at 2.31–2.47 Å
O ×1 at 0.0130 0.6522 0.5721; neighbours 2 Ta at 1.94–2.03 Å, 2 Li at 1.95–1.98 Å
Volume 90.6 Å³ per formula unit, formation energy -1180 kJ/mol

### Mg14HfTiO16
Space group P4/mmm (No. 123), 32 atoms in the conventional cell
Cell: a = 8.522 Å, c = 4.233 Å
Hf ×1 at 0.0000 0.0000 0.0000; neighbours 6 O at 2.12–2.23 Å
Mg ×2 at 0.5000 0.0000 0.0000; neighbours 6 O at 2.03–2.12 Å
Mg ×4 at 0.5000 0.7515 0.5000; neighbours 6 O at 2.12–2.14 Å
Mg ×4 at 0.0000 0.7419 0.5000; neighbours 6 O at 2.06–2.20 Å
Mg ×4 at 0.7477 0.7477 0.0000; neighbours 6 O at 2.11–2.15 Å
Ti ×1 at 0.5000 0.5000 0.0000; neighbours 6 O at 2.12–2.19 Å
O ×4 at 0.7569 0.5000 0.0000; neighbours 5 Mg at 2.07–2.12 Å, 1 Ti at 2.19 Å
O ×4 at 0.7380 0.0000 0.0000; neighbours 5 Mg at 2.03–2.15 Å, 1 Hf at 2.23 Å
O ×4 at 0.7500 0.7500 0.5000; neighbours 6 Mg at 2.12–2.13 Å
O ×1 at 0.5000 0.5000 0.5000; neighbours 2 Ti at 2.12 Å, 4 Mg at 2.14 Å
O ×2 at 0.5000 0.0000 0.5000; neighbours 6 Mg at 2.06–2.12 Å
O ×1 at 0.0000 0.0000 0.5000; neighbours 2 Hf at 2.12 Å, 4 Mg at 2.20 Å
Volume 307.4 Å³ per formula unit, formation energy -8958 kJ/mol
Same arrangement of atoms: SrMg14CrO16, Mg14ZnHfO16, RbMg14YO16, SrMg14NiO16

### MgFe4P4O16
Space group P-1 (No. 2), 25 atoms in the conventional cell
Cell: a = 5.262 Å, b = 7.633 Å, c = 8.625 Å, α = 85.81 °, β = 86.21 °, γ = 73.63 °
Mg ×1 at 0.5000 0.0000 0.5000; neighbours 6 O at 2.06–2.16 Å
Fe ×2 at 0.5431 0.2085 0.9750; neighbours 5 O at 1.86–2.17 Å
Fe ×2 at 0.9345 0.3104 0.4750; neighbours 5 O at 1.93–2.19 Å
P ×2 at 0.1376 0.1891 0.8102; neighbours 4 O at 1.51–1.56 Å
P ×2 at 0.3932 0.3081 0.3151; neighbours 4 O at 1.52–1.55 Å
O ×2 at 0.3139 0.0303 0.9124; neighbours 1 P at 1.56 Å, 2 Fe at 1.97–2.17 Å
O ×2 at 0.2628 0.1500 0.3290; neighbours 1 P at 1.54 Å, 1 Mg at 2.06 Å, 1 Fe at 2.19 Å
O ×2 at 0.1817 0.1471 0.6384; neighbours 1 P at 1.53 Å, 1 Fe at 2.07 Å, 1 Mg at 2.09 Å
O ×2 at 0.6275 0.2392 0.4247; neighbours 1 P at 1.55 Å, 1 Fe at 1.93 Å, 1 Mg at 2.16 Å
O ×2 at 0.2539 0.3442 0.8462; neighbours 1 P at 1.54 Å, 1 Fe at 1.95 Å
O ×2 at 0.8461 0.2230 0.8571; neighbours 1 P at 1.51 Å, 1 Fe at 1.86 Å
O ×2 at 0.4852 0.3516 0.1499; neighbours 1 P at 1.52 Å, 1 Fe at 1.89 Å
O ×2 at 0.1852 0.4706 0.3837; neighbours 1 P at 1.53 Å, 2 Fe at 2.07–2.12 Å
Volume 331.1 Å³ per formula unit, formation energy -5435 kJ/mol

### Li3NbF6
Space group P-1 (No. 2), 10 atoms in the conventional cell
Cell: a = 4.912 Å, b = 4.999 Å, c = 5.653 Å, α = 65.47 °, β = 66.96 °, γ = 61.33 °
Li ×2 at 0.7809 0.8083 0.5966; neighbours 5 F at 1.85–2.27 Å
Li ×1 at 0.5000 0.5000 0.5000; neighbours 6 F at 1.99–2.08 Å
Nb ×1 at 0.0000 0.0000 0.0000; neighbours 6 F at 2.05–2.14 Å
F ×2 at 0.6057 0.8849 0.2900; neighbours 3 Li at 1.85–2.05 Å, 1 Nb at 2.14 Å
F ×2 at 0.2324 0.5963 0.2637; neighbours 2 Li at 1.87–1.99 Å, 1 Nb at 2.05 Å
F ×2 at 0.0976 0.7770 0.7249; neighbours 3 Li at 1.88–2.27 Å, 1 Nb at 2.06 Å
Volume 107.6 Å³ per formula unit, formation energy -2930 kJ/mol

### CoSe2O8
Space group P2_1/c (No. 14), 22 atoms in the conventional cell
Cell: a = 6.668 Å, b = 6.833 Å, c = 7.470 Å, β = 111.58 °
Co ×2 at 0.5000 0.5000 0.0000; neighbours 6 O at 1.95–2.16 Å
Se ×4 at 0.1216 0.7467 0.5461; neighbours 3 O at 1.61–2.19 Å
O ×4 at 0.4440 0.7030 0.7651; neighbours 1 O at 1.30 Å, 1 Co at 2.16 Å, 1 Se at 2.19 Å
O ×4 at 0.2028 0.9539 0.4761; neighbours 1 Se at 1.67 Å, 1 Co at 1.95 Å
O ×4 at 0.1448 0.5791 0.4025; neighbours 1 Se at 1.61 Å
O ×4 at 0.4052 0.2837 0.7821; neighbours 1 O at 1.30 Å, 1 Co at 2.12 Å
Volume 158.3 Å³ per formula unit, formation energy -508 kJ/mol

### CH7N3O3
Space group P2_1/c (No. 14), 56 atoms in the conventional cell
Cell: a = 3.734 Å, b = 11.312 Å, c = 10.933 Å, β = 98.38 °
H ×4 at 0.5223 0.8462 0.9646; neighbours 1 N at 1.04 Å
H ×4 at 0.2773 0.8501 0.4395; neighbours 1 C at 1.08 Å
H ×4 at 0.4316 0.6205 0.6585; neighbours 1 N at 1.02 Å
H ×4 at 0.5211 0.2389 0.3066; neighbours 1 N at 1.02 Å
H ×4 at 0.6505 0.5986 0.0480; neighbours 1 C at 1.09 Å
H ×4 at 0.7207 0.8442 0.4010; neighbours 1 C at 1.08 Å
H ×4 at 0.8782 0.7952 0.0647; neighbours 1 N at 1.04 Å
C ×4 at 0.5600 0.6625 0.9757; neighbours 3 H at 1.08 Å, 1 N at 1.48 Å
N ×4 at 0.3937 0.2181 0.9700; neighbours 2 H at 1.04 Å, 1 N at 1.44 Å, 1 C at 1.48 Å
N ×4 at 0.3788 0.7961 0.1247; neighbours 2 H at 1.02 Å, 1 N at 1.44 Å
N ×4 at 0.0441 0.9369 0.8033; neighbours 3 O at 1.24–1.26 Å
O ×4 at 0.9128 0.0064 0.7211; neighbours 1 N at 1.24 Å
O ×4 at 0.7124 0.4715 0.6122; neighbours 1 N at 1.26 Å
O ×4 at 0.0618 0.1684 0.1956; neighbours 1 N at 1.25 Å
Volume 114.2 Å³ per formula unit, formation energy -370 kJ/mol